Crystal structure (calculated, machine-learned potential, ±1.2 kcal/mol per atom)

### Pb2VN3
Space group Cmc2_1 (No. 36), 24 atoms in the conventional cell
Cell: a = 14.439 Å, b = 5.627 Å, c = 5.185 Å
V ×4 at 0.5000 0.1777 0.9864
Pb ×8 at 0.6457 0.7165 0.9636
N ×8 at 0.6021 0.6716 0.4053
N ×4 at 0.0000 0.6352 0.3479
Volume 105.3 Å³ per formula unit, formation energy 8 kcal/mol